Crystal structure (calculated, machine-learned potential, ±1.2 kcal/mol per atom)

ErAs3
Space group C2/m (No. 12), 16 atoms in the conventional cell
Cell: a = 10.251 Å, b = 5.947 Å, c = 5.524 Å, β = 95.90 °
Er ×4; neighbours 12 As at 2.94–3.57 Å, 6 Er at 3.86–4.64 Å
As ×8; neighbours 2 As at 2.58–2.70 Å, 4 Er at 2.96–3.17 Å
As ×4; neighbours 2 As at 2.58 Å, 4 Er at 2.94–3.57 Å
Volume 83.7 Å³ per formula unit, formation energy -54 kcal/mol